Crystal structures (computed, ±1.2 kcal/mol per atom)

CeCuSb2
Space group P4/nmm (No. 129), 8 atoms in the conventional cell, origin choice 2
Cell: a = 4.313 Å, c = 10.094 Å
Ce ×2 at 0.7500 0.7500 0.2510; neighbours 9 Sb at 3.20–4.08 Å, 4 Cu at 3.33 Å, 4 Ce at 4.31 Å
Cu ×2 at 0.2500 0.7500 0.0000; neighbours 4 Sb at 2.66 Å, 4 Cu at 3.05 Å, 4 Ce at 3.33 Å
Sb ×2 at 0.7500 0.7500 0.8465; neighbours 4 Cu at 2.66 Å, 5 Ce at 3.20–4.08 Å
Sb ×2 at 0.2500 0.7500 0.5000; neighbours 4 Sb at 3.05 Å, 4 Ce at 3.31 Å
Volume 93.9 Å³ per formula unit, formation energy -80 kcal/mol

Ce4Cu5Sb8
Space group P4mm (No. 99), 17 atoms in the conventional cell
Cell: a = 4.356 Å, c = 20.523 Å
Ce ×1 at 0.0000 0.0000 0.3799; neighbours 9 Sb at 3.25–4.01 Å, 4 Cu at 3.37 Å, 4 Ce at 4.36 Å
Ce ×1 at 0.0000 0.0000 0.8661; neighbours 9 Sb at 3.22–4.00 Å, 5 Cu at 3.29–4.06 Å, 4 Ce at 4.36 Å
Ce ×1 at 0.5000 0.5000 0.1233; neighbours 8 Cu at 3.31–3.47 Å, 9 Sb at 3.33–4.24 Å, 4 Ce at 4.36 Å
Ce ×1 at 0.5000 0.5000 0.6233; neighbours 9 Sb at 3.23–4.06 Å, 4 Cu at 3.33 Å, 4 Ce at 4.36 Å
Cu ×2 at 0.0000 0.5000 0.2547; neighbours 4 Sb at 2.61–2.67 Å, 4 Cu at 3.08 Å, 4 Ce at 3.37–3.47 Å
Cu ×2 at 0.0000 0.5000 0.7459; neighbours 4 Sb at 2.66 Å, 4 Cu at 3.08 Å, 4 Ce at 3.29–3.33 Å
Cu ×1 at 0.0000 0.0000 0.0640; neighbours 5 Sb at 2.47–2.64 Å, 5 Ce at 3.31–4.06 Å
Sb ×2 at 0.0000 0.5000 0.9912; neighbours 2 Cu at 2.64 Å, 4 Sb at 3.08 Å, 4 Ce at 3.37–3.48 Å
Sb ×2 at 0.0000 0.5000 0.5014; neighbours 4 Sb at 3.08 Å, 4 Ce at 3.31 Å
Sb ×1 at 0.0000 0.0000 0.1845; neighbours 5 Cu at 2.47–2.61 Å, 5 Ce at 3.33–4.01 Å
Sb ×1 at 0.0000 0.0000 0.6714; neighbours 4 Cu at 2.66 Å, 5 Ce at 3.23–4.00 Å
Sb ×1 at 0.5000 0.5000 0.3300; neighbours 4 Cu at 2.67 Å, 5 Ce at 3.25–4.24 Å
Sb ×1 at 0.5000 0.5000 0.8211; neighbours 4 Cu at 2.67 Å, 5 Ce at 3.22–4.06 Å
Volume 389.4 Å³ per formula unit, formation energy -309 kcal/mol

Ce2Cu3Sb4
Space group P4mm (No. 99), 9 atoms in the conventional cell
Cell: a = 4.406 Å, c = 10.348 Å
Ce ×1 at 0.0000 0.0000 0.2419; neighbours 9 Sb at 3.26–3.90 Å, 5 Cu at 3.33–3.97 Å, 4 Ce at 4.41 Å
Ce ×1 at 0.5000 0.5000 0.7432; neighbours 8 Cu at 3.34–3.46 Å, 9 Sb at 3.36–4.21 Å, 4 Ce at 4.41 Å
Cu ×2 at 0.0000 0.5000 0.0010; neighbours 4 Sb at 2.61–2.69 Å, 4 Cu at 3.12 Å, 4 Ce at 3.33–3.46 Å
Cu ×1 at 0.0000 0.0000 0.6260; neighbours 5 Sb at 2.47–2.64 Å, 5 Ce at 3.34–3.97 Å
Sb ×2 at 0.0000 0.5000 0.4859; neighbours 2 Cu at 2.64 Å, 4 Sb at 3.12 Å, 4 Ce at 3.35–3.46 Å
Sb ×1 at 0.0000 0.0000 0.8650; neighbours 5 Cu at 2.47–2.61 Å, 5 Ce at 3.36–3.90 Å
Sb ×1 at 0.5000 0.5000 0.1498; neighbours 4 Cu at 2.69 Å, 5 Ce at 3.26–4.21 Å
Volume 200.9 Å³ per formula unit, formation energy -149 kcal/mol